## Crystal structures (calculated, ±5 kJ/mol per atom)

### Ag3VO4
Space group C2/c (No. 15), 32 atoms in the conventional cell
Cell: a = 10.136 Å, b = 4.985 Å, c = 10.140 Å, β = 115.67 °
V ×4 at 0.0000 0.5443 0.2500
Ag ×8 at 0.7414 0.9596 0.0984
Ag ×4 at 0.0000 0.0000 0.0000
O ×8 at 0.3828 0.7560 0.7921
O ×8 at 0.9039 0.3420 0.1031
Volume 115.4 Å³ per formula unit, formation energy -906 kJ/mol

---

### BaSrTbSnO6
Space group F-43m (No. 216), 40 atoms in the conventional cell
Cell: a = 8.327 Å
Ba ×4 at 0.7500 0.7500 0.7500
Sr ×4 at 0.2500 0.2500 0.2500
Tb ×4 at 0.0000 0.5000 0.5000
Sn ×4 at 0.0000 0.0000 0.5000
O ×24 at 0.0000 0.7549 0.5000
Volume 144.4 Å³ per formula unit, formation energy -2862 kJ/mol

---

### GdAu3C6N6O3
Space group P2_1/m (No. 11), 38 atoms in the conventional cell
Cell: a = 6.333 Å, b = 17.413 Å, c = 6.446 Å, β = 112.65 °
Gd ×2 at 0.9613 0.7500 0.4735
Au ×2 at 0.5000 0.5000 0.5000
Au ×2 at 0.0000 0.5000 0.0000
Au ×2 at 0.5000 0.5000 0.0000
C ×4 at 0.3099 0.5938 0.4515
C ×4 at 0.9912 0.6008 0.8540
C ×4 at 0.6172 0.6025 0.1302
N ×4 at 0.1982 0.6488 0.4218
N ×4 at 0.9859 0.6588 0.7630
N ×4 at 0.6969 0.6599 0.2176
O ×2 at 0.5680 0.7500 0.5455
O ×2 at 0.5859 0.7500 0.7498
O ×2 at 0.4004 0.7500 0.7814
Volume 328.0 Å³ per formula unit, formation energy 214 kJ/mol

---

### CrGa
Space group R-3m (No. 166), 78 atoms in the conventional cell
Cell: a = 12.622 Å, c = 7.824 Å
Cr ×3 at 0.0000 0.0000 0.5000
Cr ×18 at 0.7808 0.5617 0.4161
Cr ×18 at 0.9275 0.8550 0.2520
Ga ×3 at 0.6667 0.3333 0.3333
Ga ×18 at 0.1175 0.2350 0.4268
Ga ×18 at 0.0000 0.3861 0.5000
Volume 27.7 Å³ per formula unit, formation energy -7 kJ/mol

---

### Li2MnO2F
Space group Pnma (No. 62), 24 atoms in the conventional cell
Cell: a = 5.823 Å, b = 3.963 Å, c = 8.772 Å
Li ×4 at 0.1424 0.7500 0.7455
Li ×4 at 0.1089 0.7500 0.4123
Mn ×4 at 0.3878 0.2500 0.5971
O ×4 at 0.3958 0.7500 0.5735
O ×4 at 0.3432 0.7500 0.2408
F ×4 at 0.3865 0.7500 0.9185
Volume 50.6 Å³ per formula unit, formation energy -1434 kJ/mol

---

### MoTeSe
Space group P-3m1 (No. 164), 6 atoms in the conventional cell
Cell: a = 3.393 Å, c = 13.455 Å
Te ×2 at 0.3333 0.6667 0.3724
Mo ×2 at 0.3333 0.6667 0.7660
Se ×2 at 0.6667 0.3333 0.8860
Volume 67.1 Å³ per formula unit, formation energy -151 kJ/mol

* * *

## Crystal structures (±0.05 eV per atom)

ZnMo4O9
Space group P-1 (No. 2), 28 atoms in the conventional cell
Cell: a = 5.035 Å, b = 8.445 Å, c = 8.535 Å, α = 81.74 °, β = 85.06 °, γ = 86.39 °
Zn ×2 at 0.6543 0.2687 0.8007; neighbours 6 O at 1.96–2.22 Å
Mo ×2 at 0.0709 0.3562 0.0223; neighbours 5 O at 1.77–2.14 Å, 1 Mo at 2.47 Å
Mo ×2 at 0.8902 0.4830 0.3810; neighbours 5 O at 1.77–2.56 Å, 2 Mo at 2.46–2.76 Å
Mo ×2 at 0.1913 0.9722 0.8418; neighbours 5 O at 1.71–2.10 Å
Mo ×2 at 0.8984 0.8274 0.5630; neighbours 5 O at 1.68–2.10 Å, 1 Mo at 2.76 Å
O ×2 at 0.9128 0.2435 0.2268; neighbours 4 Mo at 1.99–2.56 Å
O ×2 at 0.4920 0.9623 0.1824; neighbours 1 Mo at 1.71 Å, 1 Zn at 2.11 Å
O ×2 at 0.5799 0.6832 0.9952; neighbours 1 Mo at 1.77 Å, 1 Zn at 2.09 Å
O ×2 at 0.5659 0.8123 0.5855; neighbours 1 Mo at 1.68 Å
O ×2 at 0.5852 0.5850 0.3274; neighbours 1 Mo at 1.77 Å, 1 Zn at 1.96 Å
O ×2 at 0.9142 0.3231 0.5775; neighbours 3 Mo at 2.00–2.05 Å, 1 Zn at 2.22 Å
O ×2 at 0.0138 0.0238 0.6373; neighbours 3 Mo at 1.99 Å
O ×2 at 0.8887 0.4654 0.8358; neighbours 3 Mo at 1.99–2.09 Å, 1 Zn at 2.17 Å
O ×2 at 0.9527 0.1469 0.9384; neighbours 3 Mo at 2.06–2.14 Å, 1 Zn at 2.11 Å
Volume 178.7 Å³ per formula unit, formation energy -22.37 eV per formula unit

NdCr2Fe10
Space group Immm (No. 71), 26 atoms in the conventional cell
Cell: a = 4.714 Å, b = 8.475 Å, c = 8.506 Å
Nd ×2 at 0.0000 0.5000 0.0000; neighbours 18 Fe at 3.03–3.22 Å, 2 Cr at 3.14 Å, 2 Nd at 4.71 Å
Cr ×4 at 0.5000 0.0000 0.1307; neighbours 1 Cr at 2.22 Å, 12 Fe at 2.59–2.87 Å, 1 Nd at 3.14 Å
Fe ×4 at 0.5000 0.2755 0.0000; neighbours 8 Fe at 2.44–2.74 Å, 2 Cr at 2.59 Å, 2 Nd at 3.03 Å
Fe ×4 at 0.0000 0.0000 0.7321; neighbours 8 Fe at 2.43–2.74 Å, 2 Cr at 2.63 Å, 2 Nd at 3.07 Å
Fe ×8 at 0.7500 0.2500 0.7500; neighbours 8 Fe at 2.36–2.60 Å, 2 Cr at 2.63 Å, 2 Nd at 3.22 Å
Fe ×4 at 0.0000 0.8591 0.0000; neighbours 9 Fe at 2.39–2.62 Å, 4 Cr at 2.87 Å, 1 Nd at 3.04 Å
Volume 169.9 Å³ per formula unit, formation energy 1.09 eV per formula unit

Ca4Bi2O
Space group I4/mmm (No. 139), 14 atoms in the conventional cell
Cell: a = 4.707 Å, c = 16.392 Å
Ca ×4 at 0.0000 0.0000 0.3356; neighbours 1 O at 2.69 Å, 5 Bi at 3.20–3.35 Å
Ca ×4 at 0.5000 0.0000 0.5000; neighbours 2 O at 2.35 Å, 4 Bi at 3.29 Å
Bi ×4 at 0.0000 0.0000 0.1402; neighbours 9 Ca at 3.20–3.35 Å
O ×2 at 0.5000 0.5000 0.0000; neighbours 6 Ca at 2.35–2.69 Å
Volume 181.6 Å³ per formula unit, formation energy -11.94 eV per formula unit